Crystal structure (calculated, ±0.03 eV/atom)

Ba3RuF6
Space group C2/m (No. 12), 20 atoms in the conventional cell
Cell: a = 8.979 Å, b = 8.714 Å, c = 6.654 Å, β = 106.88 °
Ba ×4 at 0.7500 0.2500 0.5000
Ba ×2 at 0.0000 0.0000 0.0000
Ru ×2 at 0.5000 0.5000 0.5000
F ×8 at 0.5394 0.3104 0.7176
F ×4 at 0.2707 0.0000 0.2750
Volume 249.1 Å³ per formula unit, formation energy -2.946 eV/atom